Relaxed crystal structures (calculated, machine-learned potential, ±0.03 eV/atom)

### Ca8Mn7CrO24
Space group Pm-3m (No. 221), 40 atoms in the conventional cell
Cell: a = 7.453 Å
Ca ×8 at 0.2514 0.2514 0.2514; neighbours 12 O at 2.62–2.65 Å
Mn ×3 at 0.0000 0.0000 0.5000; neighbours 6 O at 1.86 Å
Mn ×3 at 0.0000 0.5000 0.5000; neighbours 6 O at 1.86 Å
Mn ×1 at 0.5000 0.5000 0.5000; neighbours 6 O at 1.86 Å
Cr ×1 at 0.0000 0.0000 0.0000; neighbours 6 O at 1.87 Å
O ×6 at 0.0000 0.0000 0.2505; neighbours 1 Mn at 1.86 Å, 1 Cr at 1.87 Å, 4 Ca at 2.65 Å
O ×12 at 0.0000 0.5000 0.2500; neighbours 2 Mn at 1.86 Å, 4 Ca at 2.64 Å
O ×6 at 0.5000 0.5000 0.2501; neighbours 2 Mn at 1.86 Å, 4 Ca at 2.62 Å
Volume 414.1 Å³ per formula unit, formation energy -2.493 eV/atom

### Ca8Mn6Cr2O21
Space group P1 (No. 1), 148 atoms in the conventional cell
Cell: a = 10.732 Å, b = 10.764 Å, c = 15.108 Å, α = 89.88 °, β = 89.23 °, γ = 89.41 °
Ca: neighbours 7 to 11 O at 2.23–3.15 Å
Mn: neighbours 4 to 6 O at 1.81–2.36 Å
Cr: neighbours 4 to 6 O at 1.69–2.08 Å
O: neighbours 0 to 2 Mn at 1.81–2.36 Å, 2 to 4 Ca at 2.23–3.15 Å, 0 to 2 Cr at 1.69–2.08 Å
Volume 436.3 Å³ per formula unit, formation energy -2.568 eV/atom

### Ca8Mn6Cr2O23
Space group P1 (No. 1), 39 atoms in the conventional cell
Cell: a = 7.423 Å, b = 7.490 Å, c = 7.509 Å, α = 90.44 °, β = 90.08 °, γ = 90.11 °
Ca ×1 at 0.7482 0.7295 0.2641; neighbours 10 O at 2.31–3.02 Å
Ca ×1 at 0.7412 0.7256 0.7705; neighbours 10 O at 2.31–3.08 Å
Ca ×1 at 0.7359 0.2478 0.2800; neighbours 10 O at 2.27–3.10 Å
Ca ×1 at 0.7475 0.2296 0.7652; neighbours 11 O at 2.29–3.13 Å
Ca ×1 at 0.2658 0.7493 0.2364; neighbours 11 O at 2.26–3.12 Å
Ca ×1 at 0.2589 0.7678 0.7356; neighbours 11 O at 2.30–3.06 Å
Ca ×1 at 0.2572 0.2735 0.2185; neighbours 9 O at 2.32–3.07 Å
Ca ×1 at 0.2545 0.2825 0.7326; neighbours 9 O at 2.35–2.88 Å
Mn ×1 at 0.0007 0.0003 0.5023; neighbours 5 O at 1.88–1.98 Å
Mn ×1 at 0.9993 0.4991 0.9968; neighbours 6 O at 1.88–1.95 Å
Mn ×1 at 0.0021 0.5033 0.4948; neighbours 6 O at 1.89–1.94 Å
Mn ×1 at 0.5015 0.0032 0.5027; neighbours 6 O at 1.86–1.92 Å
Mn ×1 at 0.5022 0.4998 0.9978; neighbours 6 O at 1.87–1.92 Å
Mn ×1 at 0.5007 0.5034 0.5007; neighbours 6 O at 1.89–1.92 Å
Cr ×1 at 0.9953 0.9920 0.9775; neighbours 5 O at 1.70–1.95 Å
Cr ×1 at 0.5032 0.0014 0.0099; neighbours 6 O at 1.94–2.01 Å
O ×1 at 0.9571 0.9523 0.7571; neighbours 1 Cr at 1.70 Å, 1 Mn at 1.98 Å, 3 Ca at 2.34–2.64 Å
O ×1 at 0.9689 0.4542 0.2444; neighbours 2 Mn at 1.91–1.93 Å, 4 Ca at 2.33–3.12 Å
O ×1 at 0.0358 0.5439 0.7440; neighbours 2 Mn at 1.91–1.95 Å, 3 Ca at 2.36–2.59 Å
O ×1 at 0.4608 0.0426 0.2615; neighbours 1 Mn at 1.86 Å, 1 Cr at 1.94 Å, 3 Ca at 2.32–2.63 Å
O ×1 at 0.5403 0.9661 0.7508; neighbours 1 Mn at 1.91 Å, 1 Cr at 1.98 Å, 3 Ca at 2.35–2.56 Å
O ×1 at 0.5279 0.4673 0.2485; neighbours 2 Mn at 1.91 Å, 4 Ca at 2.27–2.88 Å
O ×1 at 0.4669 0.5405 0.7477; neighbours 2 Mn at 1.89–1.92 Å, 4 Ca at 2.30–3.13 Å
O ×1 at 0.7683 0.0401 0.0529; neighbours 2 Cr at 1.81–2.01 Å, 3 Ca at 2.31–2.83 Å
O ×1 at 0.7535 0.9789 0.4495; neighbours 2 Mn at 1.88–1.92 Å, 4 Ca at 2.32–3.08 Å
O ×1 at 0.7511 0.4688 0.9561; neighbours 2 Mn at 1.88 Å, 4 Ca at 2.29–3.02 Å
O ×1 at 0.7514 0.5424 0.5211; neighbours 2 Mn at 1.89 Å, 4 Ca at 2.31–2.99 Å
O ×1 at 0.2370 0.9630 0.0046; neighbours 2 Cr at 1.82–2.00 Å, 3 Ca at 2.38–2.82 Å
O ×1 at 0.2497 0.0300 0.5449; neighbours 2 Mn at 1.89–1.91 Å, 4 Ca at 2.35–3.12 Å
O ×1 at 0.2507 0.5286 0.0298; neighbours 2 Mn at 1.89 Å, 4 Ca at 2.26–2.88 Å
O ×1 at 0.2514 0.4632 0.4660; neighbours 2 Mn at 1.89 Å, 4 Ca at 2.33–3.04 Å
O ×1 at 0.9635 0.7458 0.0423; neighbours 1 Mn at 1.90 Å, 1 Cr at 1.93 Å, 3 Ca at 2.31–2.67 Å
O ×1 at 0.0365 0.7546 0.4455; neighbours 2 Mn at 1.91–1.94 Å, 3 Ca at 2.32–2.73 Å
O ×1 at 0.0404 0.2485 0.9614; neighbours 1 Mn at 1.92 Å, 1 Cr at 1.95 Å, 3 Ca at 2.36–2.63 Å
O ×1 at 0.9658 0.2525 0.5278; neighbours 2 Mn at 1.91 Å, 3 Ca at 2.42–2.64 Å
O ×1 at 0.5362 0.7461 0.0363; neighbours 1 Mn at 1.88 Å, 1 Cr at 1.94 Å, 4 Ca at 2.33–3.06 Å
O ×1 at 0.4679 0.7522 0.4672; neighbours 2 Mn at 1.90 Å, 4 Ca at 2.29–3.06 Å
O ×1 at 0.4682 0.2549 0.9637; neighbours 1 Mn at 1.87 Å, 1 Cr at 1.95 Å, 4 Ca at 2.36–3.10 Å
O ×1 at 0.5363 0.2552 0.5413; neighbours 2 Mn at 1.91–1.92 Å, 3 Ca at 2.31–2.55 Å
Volume 417.5 Å³ per formula unit, formation energy -2.573 eV/atom

### Ca8Mn7CrO21
Space group Pm (No. 6), 37 atoms in the conventional cell
Cell: a = 7.495 Å, b = 7.609 Å, c = 7.614 Å, β = 90.51 °
Ca ×2 at 0.2498 0.7518 0.2749; neighbours 7 O at 2.32–2.63 Å
Ca ×2 at 0.2847 0.7601 0.7348; neighbours 10 O at 2.40–3.12 Å
Ca ×2 at 0.7445 0.7632 0.2480; neighbours 8 O at 2.27–2.91 Å
Ca ×2 at 0.7434 0.7641 0.7285; neighbours 10 O at 2.36–3.14 Å
Mn ×1 at 0.0111 0.5000 0.5146; neighbours 5 O at 1.88–2.01 Å
Mn ×1 at 0.9861 0.0000 0.9896; neighbours 6 O at 1.89–2.37 Å
Mn ×1 at 0.9986 0.0000 0.4840; neighbours 6 O at 1.89–1.96 Å
Mn ×1 at 0.4881 0.5000 0.0226; neighbours 5 O at 1.86–2.19 Å
Mn ×1 at 0.5162 0.5000 0.4957; neighbours 6 O at 1.92–2.14 Å
Mn ×1 at 0.4878 0.0000 0.9991; neighbours 5 O at 1.88–1.95 Å
Mn ×1 at 0.5062 0.0000 0.4978; neighbours 5 O at 1.87–1.92 Å
Cr ×1 at 0.0201 0.5000 0.9750; neighbours 4 O at 1.73 Å
O ×1 at 0.1065 0.5000 0.7628; neighbours 1 Cr at 1.75 Å, 1 Mn at 2.01 Å, 2 Ca at 2.40 Å
O ×1 at 0.0485 0.0000 0.2341; neighbours 2 Mn at 1.92–1.94 Å, 4 Ca at 2.44–2.91 Å
O ×1 at 0.9475 0.0000 0.7358; neighbours 2 Mn at 1.95 Å, 4 Ca at 2.36–3.12 Å
O ×1 at 0.6022 0.5000 0.2405; neighbours 2 Mn at 1.86–2.05 Å, 2 Ca at 2.27 Å
O ×1 at 0.4861 0.5000 0.7753; neighbours 2 Mn at 1.88–2.14 Å, 4 Ca at 2.51–2.81 Å
O ×1 at 0.5358 0.0000 0.7487; neighbours 2 Mn at 1.92–1.94 Å, 4 Ca at 2.38–2.62 Å
O ×1 at 0.2094 0.5000 0.1073; neighbours 1 Cr at 1.73 Å, 1 Mn at 2.19 Å, 2 Ca at 2.32 Å
O ×1 at 0.2628 0.5000 0.4568; neighbours 2 Mn at 1.92–1.94 Å, 4 Ca at 2.37–2.90 Å
O ×1 at 0.2333 0.0000 0.9410; neighbours 2 Mn at 1.89–1.95 Å, 2 Ca at 2.44 Å
O ×1 at 0.2516 0.0000 0.5150; neighbours 2 Mn at 1.91 Å, 4 Ca at 2.49–2.63 Å
O ×1 at 0.7665 0.5000 0.5684; neighbours 2 Mn at 1.88–1.95 Å, 2 Ca at 2.36 Å
O ×1 at 0.7332 0.0000 0.0537; neighbours 2 Mn at 1.88–1.96 Å, 4 Ca at 2.33–3.06 Å
O ×1 at 0.7498 0.0000 0.4419; neighbours 2 Mn at 1.88 Å, 4 Ca at 2.33–2.83 Å
O ×2 at 0.9060 0.6982 0.9933; neighbours 1 Cr at 1.74 Å, 2 Ca at 2.35–2.40 Å, 1 Mn at 2.37 Å
O ×2 at 0.9976 0.7462 0.4695; neighbours 2 Mn at 1.91–1.93 Å, 4 Ca at 2.41–2.94 Å
O ×2 at 0.4708 0.7539 0.0390; neighbours 2 Mn at 1.90–1.94 Å, 4 Ca at 2.45–3.14 Å
O ×2 at 0.5045 0.7542 0.4822; neighbours 2 Mn at 1.87–1.94 Å, 4 Ca at 2.47–2.58 Å
Volume 434.2 Å³ per formula unit, formation energy -2.568 eV/atom

### Ca8Mn7CrO24
Space group Pm (No. 6), 160 atoms in the conventional cell
Cell: a = 10.476 Å, b = 14.836 Å, c = 10.574 Å, β = 90.00 °
Ca: neighbours 10 to 12 O at 2.29–3.14 Å
Mn: neighbours 6 O at 1.87–1.92 Å
Cr: neighbours 6 O at 1.85–1.95 Å
O: neighbours 0 to 2 Cr at 1.85–1.95 Å, 3 to 4 Ca at 2.29–3.14 Å, 0 to 2 Mn at 1.87–1.92 Å
Volume 410.8 Å³ per formula unit, formation energy -2.551 eV/atom

### Ca4Mn3CrO11
Space group P1 (No. 1), 38 atoms in the conventional cell
Cell: a = 7.436 Å, b = 7.506 Å, c = 7.564 Å, α = 90.56 °, β = 90.43 °, γ = 90.03 °
Ca ×1 at 0.7469 0.2413 0.7646; neighbours 9 O at 2.28–3.07 Å
Ca ×1 at 0.7179 0.2553 0.2611; neighbours 10 O at 2.34–3.09 Å
Ca ×1 at 0.7517 0.7347 0.7394; neighbours 9 O at 2.27–3.13 Å
Ca ×1 at 0.7687 0.7432 0.2522; neighbours 11 O at 2.28–3.14 Å
Ca ×1 at 0.2449 0.2618 0.7884; neighbours 9 O at 2.33–3.13 Å
Ca ×1 at 0.2242 0.2535 0.2702; neighbours 10 O at 2.32–3.10 Å
Ca ×1 at 0.2609 0.7639 0.7128; neighbours 8 O at 2.31–2.88 Å
Ca ×1 at 0.2851 0.7406 0.2305; neighbours 9 O at 2.34–2.91 Å
Mn ×1 at 0.9964 0.0012 0.4970; neighbours 5 O at 1.89–1.98 Å
Mn ×1 at 0.0013 0.5000 0.0069; neighbours 6 O at 1.89–2.00 Å
Mn ×1 at 0.9998 0.4951 0.5157; neighbours 6 O at 1.90–1.94 Å
Mn ×1 at 0.4987 0.0002 0.4942; neighbours 6 O at 1.85–1.96 Å
Mn ×1 at 0.5063 0.4993 0.0041; neighbours 5 O at 1.86–1.93 Å
Mn ×1 at 0.5019 0.4997 0.4925; neighbours 5 O at 1.89 Å
Cr ×1 at 0.9935 0.0018 0.0264; neighbours 5 O at 1.71–1.95 Å
Cr ×1 at 0.5021 0.9918 0.9815; neighbours 6 O at 1.96–2.05 Å
O ×1 at 0.9506 0.0468 0.2438; neighbours 1 Cr at 1.71 Å, 1 Mn at 1.98 Å, 3 Ca at 2.34–2.65 Å
O ×1 at 0.0524 0.5376 0.7634; neighbours 2 Mn at 1.91–1.93 Å, 3 Ca at 2.34–2.69 Å
O ×1 at 0.9597 0.4589 0.2641; neighbours 2 Mn at 1.94–2.00 Å, 3 Ca at 2.36–2.57 Å
O ×1 at 0.4506 0.0326 0.7313; neighbours 1 Mn at 1.85 Å, 1 Cr at 1.96 Å, 3 Ca at 2.34–2.71 Å
O ×1 at 0.5386 0.9635 0.2412; neighbours 1 Mn at 1.96 Å, 1 Cr at 1.99 Å, 3 Ca at 2.38–2.57 Å
O ×1 at 0.5461 0.5348 0.2491; neighbours 2 Mn at 1.89 Å, 3 Ca at 2.28–2.49 Å
O ×1 at 0.7715 0.9693 0.9305; neighbours 2 Cr at 1.81–2.05 Å, 3 Ca at 2.27–2.98 Å
O ×1 at 0.7484 0.0327 0.5368; neighbours 2 Mn at 1.89 Å, 4 Ca at 2.32–3.05 Å
O ×1 at 0.7537 0.5233 0.9556; neighbours 2 Mn at 1.89 Å, 4 Ca at 2.29–3.09 Å
O ×1 at 0.7471 0.4652 0.5584; neighbours 2 Mn at 1.90–1.92 Å, 4 Ca at 2.30–3.14 Å
O ×1 at 0.2357 0.0177 0.0003; neighbours 2 Cr at 1.82–2.00 Å, 4 Ca at 2.45–2.88 Å
O ×1 at 0.2444 0.9624 0.4529; neighbours 2 Mn at 1.90–1.93 Å, 3 Ca at 2.38–2.60 Å
O ×1 at 0.2530 0.4642 0.0429; neighbours 2 Mn at 1.91–1.93 Å, 3 Ca at 2.36–2.51 Å
O ×1 at 0.2488 0.5321 0.4761; neighbours 2 Mn at 1.90 Å, 4 Ca at 2.46–3.13 Å
O ×1 at 0.9822 0.2500 0.9596; neighbours 1 Mn at 1.91 Å, 1 Cr at 1.94 Å, 4 Ca at 2.28–3.02 Å
O ×1 at 0.0416 0.2449 0.5534; neighbours 2 Mn at 1.90–1.93 Å, 3 Ca at 2.33–2.72 Å
O ×1 at 0.0211 0.7463 0.0595; neighbours 1 Mn at 1.89 Å, 1 Cr at 1.95 Å, 3 Ca at 2.34–3.13 Å
O ×1 at 0.9616 0.7507 0.5070; neighbours 2 Mn at 1.90–1.94 Å, 3 Ca at 2.36–2.71 Å
O ×1 at 0.5322 0.2506 0.9960; neighbours 1 Mn at 1.88 Å, 1 Cr at 1.96 Å, 4 Ca at 2.38–3.10 Å
O ×1 at 0.4693 0.2498 0.4626; neighbours 2 Mn at 1.90 Å, 4 Ca at 2.32–3.07 Å
O ×1 at 0.4686 0.7356 0.9396; neighbours 1 Mn at 1.86 Å, 1 Cr at 1.96 Å, 3 Ca at 2.31–2.60 Å
O ×1 at 0.5224 0.7476 0.5384; neighbours 2 Mn at 1.89–1.94 Å, 4 Ca at 2.28–2.91 Å
Volume 211.0 Å³ per formula unit, formation energy -2.568 eV/atom

### Ca8Mn7CrO22
Space group P1 (No. 1), 152 atoms in the conventional cell
Cell: a = 10.599 Å, b = 10.664 Å, c = 15.135 Å, α = 89.83 °, β = 89.80 °, γ = 89.19 °
Ca: neighbours 6 to 12 O at 2.23–3.15 Å
Mn: neighbours 4 to 6 O at 1.82–2.26 Å
Cr: neighbours 4 to 6 O at 1.69–2.12 Å
O: neighbours 0 to 2 Mn at 1.82–2.26 Å, 2 to 4 Ca at 2.23–3.15 Å, 0 to 2 Cr at 1.69–2.12 Å
Volume 427.6 Å³ per formula unit, formation energy -2.560 eV/atom

### SrCa7Mn6Cr2O21
Space group P1 (No. 1), 148 atoms in the conventional cell
Cell: a = 10.781 Å, b = 10.792 Å, c = 15.163 Å, α = 90.09 °, β = 90.36 °, γ = 90.50 °
Sr: neighbours 7 to 11 O at 2.41–3.29 Å
Ca: neighbours 7 to 11 O at 2.24–3.14 Å
Mn: neighbours 4 to 6 O at 1.80–2.37 Å
Cr: neighbours 4 to 6 O at 1.70–2.08 Å
O: neighbours 0 to 2 Mn at 1.80–2.37 Å, 0 to 4 Ca at 2.24–3.14 Å, 0 to 3 Sr at 2.41–3.29 Å, 0 to 2 Cr at 1.70–2.08 Å
Volume 441.0 Å³ per formula unit, formation energy -2.559 eV/atom